## Polymorphs of LiCr2S4 (computed, ±5 kJ/mol)

1) Pmn2_1, 118.4 Å³ per formula unit, energy above the lowest 8.2 kJ/mol; a = 6.730 Å, b = 5.865 Å, c = 11.999 Å
   Li: 6 S at 2.46–2.61 Å
   Cr: 6 S at 2.33–2.41 Å
   S: 3 Cr at 2.33–2.41 Å, 1 to 2 Li at 2.46–2.61 Å

2) Pnma, 113.5 Å³ per formula unit, energy above the lowest 28.8 kJ/mol; a = 10.868 Å, b = 3.442 Å, c = 12.132 Å
   Li: 6 S at 2.52–2.63 Å
   Cr: 6 S at 2.31–2.46 Å
   S: 2 to 4 Cr at 2.31–2.46 Å, 0 to 2 Li at 2.52–2.63 Å

3) P-1, 117.0 Å³ per formula unit, energy above the lowest 0.0 kJ/mol; a = 3.411 Å, b = 5.788 Å, c = 6.719 Å, α = 112.9 °, β = 104.6 °, γ = 91.7 °
   Li: 6 S at 2.53–2.57 Å
   Cr: 6 S at 2.32–2.42 Å
   S: 3 Cr at 2.32–2.42 Å, 1 to 2 Li at 2.53–2.57 Å

* * *

## Crystal structures (±1.2 kcal/mol per atom)

LiCr2S4
Space group Imma (No. 74), 28 atoms in the conventional cell
Cell: a = 7.004 Å, b = 7.030 Å, c = 9.914 Å
Li ×4; neighbours 6 S at 2.46–2.51 Å
Cr ×4; neighbours 4 S at 2.16–2.26 Å
Cr ×4; neighbours 6 S at 2.40 Å
S ×8; neighbours 3 Cr at 2.26–2.40 Å, 1 Li at 2.46 Å
S ×8; neighbours 2 Cr at 2.16–2.40 Å, 2 Li at 2.51 Å
Volume 122.0 Å³ per formula unit, formation energy -123 kcal/mol

CeZn
Space group Pm-3m (No. 221), 2 atoms in the conventional cell
Cell: a = 3.685 Å
Ce ×1; neighbours 8 Zn at 3.19 Å, 6 Ce at 3.69 Å
Zn ×1; neighbours 8 Ce at 3.19 Å
Volume 50.0 Å³ per formula unit, formation energy -14 kcal/mol

Mg14ZrCu
Space group Amm2 (No. 38), 32 atoms in the conventional cell
Cell: a = 10.003 Å, b = 6.207 Å, c = 11.136 Å
Mg ×2; neighbours 12 Mg at 3.09–3.21 Å
Mg ×2; neighbours 12 Mg at 3.10–3.25 Å
Mg ×4; neighbours 1 Cu at 2.87 Å, 8 Mg at 2.95–3.24 Å, 2 Zr at 3.17–3.20 Å
Mg ×4; neighbours 12 Mg at 3.04–3.35 Å
Mg ×8; neighbours 10 Mg at 2.95–3.33 Å, 1 Cu at 2.98 Å, 1 Zr at 3.06 Å
Mg ×4; neighbours 1 Zr at 3.03 Å, 11 Mg at 3.09–3.22 Å
Mg ×4; neighbours 1 Cu at 2.90 Å, 11 Mg at 3.03–3.35 Å
Zr ×2; neighbours 10 Mg at 3.03–3.20 Å, 2 Cu at 3.12 Å
Cu ×2; neighbours 8 Mg at 2.87–2.98 Å, 2 Zr at 3.12 Å
Volume 345.7 Å³ per formula unit, formation energy 14 kcal/mol